# Relaxed crystal structure (calculated, ±1.2 kcal/mol per atom)

Li2FeH4S2O10
Space group P-1 (No. 2), 38 atoms in the conventional cell
Cell: a = 5.550 Å, b = 7.365 Å, c = 10.370 Å, α = 103.57 °, β = 99.27 °, γ = 111.34 °
Li ×2 at 0.6724 0.2881 0.5300; neighbours 5 O at 1.96–2.38 Å
Li ×2 at 0.8837 0.3286 0.1184; neighbours 5 O at 1.98–2.18 Å
Fe ×2 at 0.4827 0.5104 0.7540; neighbours 6 O at 2.06–2.15 Å
H ×2 at 0.6419 0.2185 0.7730; neighbours 1 O at 0.98 Å
H ×2 at 0.3720 0.1060 0.6570; neighbours 1 O at 0.98 Å
H ×2 at 0.6481 0.1797 0.2643; neighbours 1 O at 0.98 Å
H ×2 at 0.4092 0.0830 0.1324; neighbours 1 O at 0.98 Å
S ×2 at 0.1123 0.2677 0.9206; neighbours 4 O at 1.43–1.50 Å
S ×2 at 0.1377 0.2811 0.4246; neighbours 4 O at 1.45–1.49 Å
O ×2 at 0.2239 0.1196 0.8921; neighbours 1 S at 1.43 Å
O ×2 at 0.5379 0.2317 0.6924; neighbours 2 H at 0.98 Å, 1 Li at 2.02 Å, 1 Fe at 2.15 Å
O ×2 at 0.2854 0.1547 0.4229; neighbours 1 S at 1.45 Å, 1 Li at 2.00 Å
O ×2 at 0.8206 0.1749 0.9090; neighbours 1 S at 1.48 Å, 1 Li at 2.11 Å
O ×2 at 0.8504 0.1644 0.4112; neighbours 1 S at 1.48 Å, 1 Li at 1.96 Å
O ×2 at 0.7654 0.5853 0.9365; neighbours 1 S at 1.49 Å, 1 Li at 2.04 Å, 1 Fe at 2.07 Å
O ×2 at 0.1514 0.3949 0.8255; neighbours 1 S at 1.50 Å, 1 Fe at 2.06 Å, 1 Li at 2.07 Å
O ×2 at 0.2503 0.4587 0.5544; neighbours 1 S at 1.49 Å, 1 Fe at 2.12 Å, 1 Li at 2.18 Å
O ×2 at 0.1588 0.3736 0.3110; neighbours 1 S at 1.49 Å, 1 Fe at 2.15 Å, 2 Li at 2.18–2.38 Å
O ×2 at 0.5665 0.2108 0.1866; neighbours 2 H at 0.98 Å, 1 Li at 1.98 Å, 1 Fe at 2.13 Å
Volume 184.7 Å³ per formula unit, formation energy -725 kcal/mol


# Relaxed crystal structure (±0.7 kcal/mol per atom)

Ca3Co2Te2O12
Space group P1 (No. 1), 19 atoms in the conventional cell
Cell: a = 5.327 Å, b = 5.413 Å, c = 7.724 Å, α = 90.43 °, β = 90.77 °, γ = 92.06 °
Ca ×1 at 0.9920 0.0459 0.2518; neighbours 10 O at 2.30–3.12 Å
Ca ×1 at 0.0049 0.9576 0.7492; neighbours 10 O at 2.32–3.07 Å
Ca ×1 at 0.4819 0.4504 0.7519; neighbours 10 O at 2.32–3.11 Å
Co ×1 at 0.5023 0.9960 0.0138; neighbours 6 O at 1.88–2.17 Å
Co ×1 at 0.9865 0.4978 0.4853; neighbours 6 O at 1.83–2.18 Å
Te ×1 at 0.0014 0.5045 0.0052; neighbours 6 O at 1.87–1.94 Å
Te ×1 at 0.4958 0.9862 0.4962; neighbours 6 O at 1.87–1.98 Å
O ×1 at 0.7153 0.2836 0.4634; neighbours 1 Co at 1.83 Å, 1 Te at 1.98 Å, 2 Ca at 2.58–2.73 Å
O ×1 at 0.1992 0.2230 0.9560; neighbours 1 Te at 1.92 Å, 1 Co at 2.11 Å, 3 Ca at 2.35–2.72 Å
O ×1 at 0.7970 0.8133 0.4703; neighbours 1 Te at 1.90 Å, 1 Co at 2.02 Å, 2 Ca at 2.34–2.52 Å
O ×1 at 0.2878 0.7188 0.9471; neighbours 1 Co at 1.92 Å, 1 Te at 1.94 Å, 2 Ca at 2.36–2.53 Å
O ×1 at 0.9151 0.5137 0.7625; neighbours 1 Te at 1.93 Å, 1 Co at 2.18 Å, 4 Ca at 2.32–3.07 Å
O ×1 at 0.5756 0.0207 0.7383; neighbours 1 Te at 1.92 Å, 1 Co at 2.17 Å, 4 Ca at 2.32–3.11 Å
O ×1 at 0.2828 0.7089 0.5538; neighbours 1 Te at 1.91 Å, 1 Co at 1.98 Å, 2 Ca at 2.35–2.54 Å
O ×1 at 0.2199 0.1960 0.5385; neighbours 1 Te at 1.92 Å, 1 Co at 2.13 Å, 3 Ca at 2.37–2.62 Å
O ×1 at 0.0834 0.4807 0.2407; neighbours 1 Te at 1.87 Å, 1 Co at 1.97 Å, 2 Ca at 2.39–3.12 Å
O ×1 at 0.7125 0.2810 0.0352; neighbours 1 Co at 1.88 Å, 1 Te at 1.94 Å, 2 Ca at 2.60–2.68 Å
O ×1 at 0.4138 0.9730 0.2596; neighbours 1 Te at 1.87 Å, 1 Co at 1.97 Å, 2 Ca at 2.30–3.09 Å
O ×1 at 0.8200 0.7972 0.0323; neighbours 1 Te at 1.90 Å, 1 Co at 2.04 Å, 2 Ca at 2.32–2.56 Å
Volume 222.5 Å³ per formula unit, formation energy -832 kcal/mol